Crystal structure (calculated, from a machine-learned potential, ±5 kJ/mol per atom)

### Zn3B
Space group I4/mmm (No. 139), 8 atoms in the conventional cell
Cell: a = 3.692 Å, c = 7.460 Å
Zn ×4 at 0.0000 0.5000 0.7500; neighbours 8 Zn at 2.61 Å
Zn ×2 at 0.5000 0.5000 0.0000; neighbours 8 Zn at 2.62 Å
B ×2 at 0.5000 0.5000 0.5000
Volume 50.8 Å³ per formula unit, formation energy 238 kJ/mol